# Solid-state reactions, energies at 0 K (calculated, machine-learned potential)

2 Ag2O + ZrBr4 ⟶ 4 AgBr + ZrO2   -169 ± 4 kcal/mol
3 ZnTe + 2 YN ⟶ Zn3N2 + Y2Te3   62 ± 8 kcal/mol